W2ReO8 polymorphs (calculated, ±7 meV/atom)

1) P2/c, 130.0 Å³ per formula unit, energy above the lowest 7 meV/atom; a = 4.887 Å, b = 5.764 Å, c = 10.379 Å, β = 117.2 °
   Re (0.000, 0.660, 0.250): 6 O at 1.98–2.04 Å
   W (0.749, 0.822, 0.513): 6 O at 1.77–2.20 Å
   O (0.548, 0.657, 0.132): 1 W at 1.81 Å, 1 Re at 1.98 Å
   O (0.026, 0.106, 0.608): 1 Re at 2.04 Å, 2 W at 2.05 Å
   O (0.999, 0.405, 0.121): 1 W at 1.79 Å, 1 Re at 1.99 Å
   O (0.549, 0.109, 0.114): 2 W at 1.77–2.20 Å
2) P-1, 130.7 Å³ per formula unit, energy above the lowest 0 meV/atom; a = 4.900 Å, b = 5.520 Å, c = 5.790 Å, α = 110.1 °, β = 90.1 °, γ = 115.4 °
   Re (0.000, 0.000, 0.500): 6 O at 1.98–2.04 Å
   W (0.748, 0.527, 0.832): 6 O at 1.77–2.19 Å
   O (0.994, 0.752, 0.681): 1 W at 1.79 Å, 1 Re at 1.98 Å
   O (0.452, 0.237, 0.573): 1 W at 1.81 Å, 1 Re at 1.98 Å
   O (0.026, 0.713, 0.178): 1 Re at 2.04 Å, 2 W at 2.05–2.07 Å
   O (0.454, 0.273, 0.033): 2 W at 1.77–2.19 Å


W2Se3S polymorphs (±0.9 kcal/mol)

a) P3m1, 158.6 Å³ per formula unit, energy above the lowest 0.0 kcal/mol; a = 3.244 Å, c = 34.803 Å
   W: 0 to 6 S at 2.42 Å, 0 to 6 Se at 2.52 Å
   Se: 3 W at 2.52 Å
   S: 3 W at 2.42 Å
b) P3m1, 156.6 Å³ per formula unit, energy above the lowest 0.1 kcal/mol; a = 3.244 Å, c = 34.366 Å
   W: 0 to 6 Se at 2.52 Å, 0 to 6 S at 2.42 Å
   Se: 3 W at 2.52 Å
   S: 3 W at 2.42 Å


W2Te3S polymorphs (±4 kJ/mol)

A) P3m1, 181.9 Å³ per formula unit, energy above the lowest 0.7 kJ/mol; a = 3.415 Å, c = 36.029 Å
   Te: 3 W at 2.70 Å
   W: 0 to 6 Te at 2.70 Å, 0 to 6 W at 3.41 Å, 0 to 6 S at 2.47 Å
   S: 3 W at 2.47 Å
B) P3m1, 187.5 Å³ per formula unit, energy above the lowest 0.0 kJ/mol; a = 3.411 Å, c = 37.220 Å
   Te: 3 W at 2.70 Å
   W: 0 to 6 S at 2.47 Å, 0 to 6 Te at 2.70 Å, 0 to 6 W at 3.41 Å
   S: 3 W at 2.47 Å


W2TeS3 polymorphs

a) P3m1, 159.6 Å³ per formula unit, relative energy 0.0 kJ/mol
   Te: 3 W at 2.68 Å, 6 Te at 3.23 Å
   W: 0 to 6 S at 2.42 Å, 0 to 6 Te at 2.68 Å, 0 to 6 W at 3.23 Å
   S: 3 W at 2.42 Å
b) P3m1, 153.5 Å³ per formula unit, relative energy 1.4 kJ/mol
   Te: 3 W at 2.68 Å, 6 Te at 3.23 Å
   W: 0 to 6 S at 2.42 Å, 0 to 6 Te at 2.68 Å, 0 to 6 W at 3.23 Å
   S: 3 W at 2.42 Å